Crystal structures (computed, ±0.05 eV/atom)

### RbAuCl4
Space group C2/c (No. 15), 24 atoms in the conventional cell
Cell: a = 12.084 Å, b = 5.758 Å, c = 9.828 Å, β = 100.92 °
Rb ×4 at 0.5000 0.2627 0.2500
Au ×4 at 0.7500 0.2500 0.0000
Cl ×8 at 0.5594 0.2418 0.9287
Cl ×8 at 0.2691 0.4517 0.8526
Volume 167.9 Å³ per formula unit, formation energy -1.080 eV/atom

---

### NbS2
Space group R3m (No. 160), 9 atoms in the conventional cell
Cell: a = 3.315 Å, c = 17.932 Å
Nb ×3 at 0.6667 0.3333 0.3330
S ×3 at 0.0000 0.0000 0.2462
S ×3 at 0.3333 0.6667 0.0868
Volume 56.9 Å³ per formula unit, formation energy -1.156 eV/atom

---

### HfMoTc2
Space group P4/mmm (No. 123), 4 atoms in the conventional cell
Cell: a = 4.480 Å, c = 3.167 Å
Hf ×1 at 0.5000 0.5000 0.5000
Tc ×2 at 0.5000 0.0000 0.0000
Mo ×1 at 0.0000 0.0000 0.5000
Volume 63.6 Å³ per formula unit, formation energy -0.287 eV/atom

---

### Th
Space group Fm-3m (No. 225), 4 atoms in the conventional cell
Cell: a = 5.057 Å
Th ×4 at 0.0000 0.0000 0.0000
Volume 32.3 Å³ per formula unit, formation energy 0.000 eV/atom